Relaxed crystal structures (computed, machine-learned potential, ±0.05 eV per atom)

MgFeGe2O6
Space group C2/c (No. 15), 40 atoms in the conventional cell
Cell: a = 9.621 Å, b = 8.988 Å, c = 5.149 Å, β = 99.95 °
Mg ×4 at 0.5000 0.7700 0.7500; neighbours 6 O at 2.02–2.20 Å
Fe ×4 at 0.5000 0.4087 0.7500; neighbours 6 O at 2.07–2.16 Å
Ge ×8 at 0.3020 0.0940 0.7114; neighbours 4 O at 1.70–1.80 Å
O ×8 at 0.3608 0.9307 0.9012; neighbours 2 Ge at 1.80 Å, 1 Mg at 2.20 Å
O ×8 at 0.3846 0.7599 0.3844; neighbours 1 Ge at 1.70 Å, 1 Mg at 2.02 Å, 1 Fe at 2.07 Å
O ×8 at 0.1192 0.0942 0.6396; neighbours 1 Ge at 1.73 Å, 1 Mg at 2.09 Å, 2 Fe at 2.13–2.16 Å
Volume 109.6 Å³ per formula unit, formation energy -21.60 eV per formula unit

MgFeGe2O6
Space group P2_1/c (No. 14), 40 atoms in the conventional cell
Cell: a = 9.750 Å, b = 8.993 Å, c = 5.364 Å, β = 104.64 °
Mg ×4 at 0.7422 0.5108 0.4478; neighbours 6 O at 1.99–2.25 Å
Fe ×4 at 0.7468 0.3437 0.9553; neighbours 6 O at 2.02–2.19 Å
Ge ×4 at 0.5571 0.6623 0.8287; neighbours 4 O at 1.70–1.80 Å
Ge ×4 at 0.9562 0.6568 0.2554; neighbours 4 O at 1.71–1.79 Å
O ×4 at 0.8856 0.7083 0.5195; neighbours 2 Ge at 1.76–1.79 Å, 1 Mg at 2.23 Å
O ×4 at 0.6112 0.6776 0.1744; neighbours 2 Ge at 1.80 Å, 1 Mg at 2.25 Å
O ×4 at 0.8701 0.0103 0.6986; neighbours 1 Ge at 1.71 Å, 1 Fe at 2.02 Å, 1 Mg at 2.05 Å
O ×4 at 0.6400 0.9833 0.2256; neighbours 1 Ge at 1.70 Å, 1 Mg at 1.99 Å, 1 Fe at 2.09 Å
O ×4 at 0.3729 0.6627 0.7513; neighbours 1 Ge at 1.74 Å, 1 Mg at 2.06 Å, 2 Fe at 2.14–2.18 Å
O ×4 at 0.1387 0.6552 0.3295; neighbours 1 Ge at 1.72 Å, 1 Mg at 2.07 Å, 2 Fe at 2.11–2.19 Å
Volume 113.8 Å³ per formula unit, formation energy -21.51 eV per formula unit

Mn2FeGe5
Space group P-4n2 (No. 118), 32 atoms in the conventional cell
Cell: a = 5.651 Å, c = 13.667 Å
Mn ×2 at 0.0000 0.5000 0.7500; neighbours 10 Ge at 2.36–3.11 Å, 4 Mn at 3.02 Å
Mn ×2 at 0.5000 0.5000 0.0000; neighbours 8 Ge at 2.45–2.52 Å, 4 Fe at 3.06 Å
Mn ×4 at 0.5000 0.5000 0.3271; neighbours 8 Ge at 2.34–2.79 Å, 2 Mn at 3.02 Å, 2 Fe at 3.07 Å
Fe ×4 at 0.0000 0.5000 0.0858; neighbours 8 Ge at 2.39–2.65 Å, 4 Mn at 3.06 Å
Ge ×4 at 0.1752 0.6752 0.2500; neighbours 3 Mn at 2.34–2.60 Å, 2 Fe at 2.65 Å, 3 Ge at 2.65–2.80 Å
Ge ×8 at 0.6602 0.6948 0.1519; neighbours 4 Mn at 2.36–2.79 Å, 1 Fe at 2.39 Å, 3 Ge at 2.65–2.85 Å
Ge ×8 at 0.8460 0.7280 0.9468; neighbours 3 Mn at 2.41–3.11 Å, 2 Fe at 2.46–2.53 Å, 1 Ge at 2.71 Å
Volume 109.1 Å³ per formula unit, formation energy -0.42 eV per formula unit